Crystal structures (calculated, from a machine-learned potential, ±1.2 kcal/mol per atom)

Mg6CrTiO8
Space group P4/mmm (No. 123), 16 atoms in the conventional cell
Cell: a = 4.189 Å, c = 8.700 Å
Mg ×1 at 0.0000 0.0000 0.5000; neighbours 6 O at 2.09–2.13 Å
Mg ×1 at 0.5000 0.5000 0.5000; neighbours 6 O at 2.05–2.09 Å
Mg ×4 at 0.0000 0.5000 0.2578; neighbours 6 O at 2.09–2.24 Å
Ti ×1 at 0.0000 0.0000 0.0000; neighbours 6 O at 2.09–2.22 Å
Cr ×1 at 0.5000 0.5000 0.0000; neighbours 6 O at 2.09–2.30 Å
O ×2 at 0.0000 0.0000 0.2555; neighbours 5 Mg at 2.09–2.13 Å, 1 Ti at 2.22 Å
O ×2 at 0.5000 0.5000 0.2640; neighbours 5 Mg at 2.05–2.10 Å, 1 Cr at 2.30 Å
O ×2 at 0.0000 0.5000 0.0000; neighbours 2 Cr at 2.09 Å, 2 Ti at 2.09 Å, 2 Mg at 2.24 Å
O ×2 at 0.0000 0.5000 0.5000; neighbours 6 Mg at 2.09 Å
Volume 152.7 Å³ per formula unit, formation energy -1037 kcal/mol

AgTlTe2
Space group I-4m2 (No. 119), 8 atoms in the conventional cell
Cell: a = 3.466 Å, c = 18.731 Å
Tl ×2 at 0.0000 0.5000 0.2500; neighbours 4 Tl at 3.47 Å, 8 Te at 3.49 Å
Ag ×2 at 0.0000 0.0000 0.5000; neighbours 4 Te at 2.80 Å, 4 Ag at 3.47 Å
Te ×4 at 0.0000 0.5000 0.6171; neighbours 2 Ag at 2.80 Å, 4 Tl at 3.49 Å
Volume 112.5 Å³ per formula unit, formation energy -1 kcal/mol

DyIn
Space group Pm-3m (No. 221), 2 atoms in the conventional cell
Cell: a = 3.714 Å
Dy ×1 at 0.0000 0.0000 0.0000; neighbours 8 In at 3.22 Å, 6 Dy at 3.71 Å
In ×1 at 0.5000 0.5000 0.5000; neighbours 8 Dy at 3.22 Å
Volume 51.2 Å³ per formula unit, formation energy -27 kcal/mol

Na6Y5Ta3P12O48
Space group P1 (No. 1), 222 atoms in the conventional cell
Cell: a = 8.876 Å, b = 15.305 Å, c = 22.911 Å, α = 89.93 °, β = 89.92 °, γ = 89.74 °
Na: neighbours 4 to 8 O at 2.23–3.04 Å
Y: neighbours 6 to 8 O at 2.11–3.11 Å
Ta: neighbours 6 O at 1.90–2.06 Å
P: neighbours 4 O at 1.48–1.61 Å
O: neighbours 1 P at 1.48–1.61 Å, 0 to 1 Ta at 1.90–2.06 Å, 0 to 3 Na at 2.23–3.04 Å, 0 to 2 Y at 2.11–3.11 Å
Volume 1037.5 Å³ per formula unit, formation energy -5030 kcal/mol